Relaxed crystal structure (calculated, from a machine-learned potential, ±3 kJ/mol per atom)

### RhAsSe
Space group P2_13 (No. 198), 12 atoms in the conventional cell
Cell: a = 5.910 Å
As ×4 at 0.1188 0.8812 0.3812; neighbours 1 Se at 2.42 Å, 3 Rh at 2.44 Å
Rh ×4 at 0.5040 0.4960 0.9960; neighbours 3 As at 2.44 Å, 3 Se at 2.49 Å
Se ×4 at 0.8824 0.1176 0.6176; neighbours 1 As at 2.42 Å, 3 Rh at 2.49 Å
Volume 51.6 Å³ per formula unit, formation energy -199 kJ/mol